Crystal structures (calculated, ±0.05 eV per atom)

Ni17S18
Space group R-3m (No. 166), 105 atoms in the conventional cell
Cell: a = 10.228 Å, c = 15.851 Å
Ni ×6 at 0.6667 0.3333 0.5062; neighbours 6 S at 2.35 Å
Ni ×18 at 0.6667 0.0072 0.8333; neighbours 6 S at 2.33–2.40 Å
Ni ×6 at 0.6667 0.3333 0.6779; neighbours 6 S at 2.29–2.44 Å
Ni ×18 at 0.0088 0.6667 0.6667; neighbours 6 S at 2.33–2.40 Å
Ni ×3 at 0.3333 0.6667 0.6667; neighbours 6 S at 2.38 Å
S ×18 at 0.4423 0.8846 0.5789; neighbours 6 Ni at 2.35–2.40 Å
S ×18 at 0.7779 0.2221 0.5871; neighbours 6 Ni at 2.35–2.44 Å
S ×18 at 0.4400 0.2200 0.9192; neighbours 5 Ni at 2.29–2.33 Å
Volume 478.7 Å³ per formula unit, formation energy −15.34 eV per formula unit

CsAgNb4P2S20
Space group P2_1 (No. 4), 56 atoms in the conventional cell
Cell: a = 7.291 Å, b = 12.783 Å, c = 13.727 Å, β = 91.04 °
Cs ×2 at 0.4990 0.5278 0.7335; neighbours 14 S at 3.41–4.50 Å
Nb ×2 at 0.9258 0.5365 0.5002; neighbours 8 S at 2.49–2.60 Å, 1 Nb at 2.86 Å
Nb ×2 at 0.0722 0.4617 0.9996; neighbours 8 S at 2.48–2.60 Å, 1 Nb at 2.87 Å
Nb ×2 at 0.9355 0.8273 0.5033; neighbours 8 S at 2.48–2.62 Å, 1 Nb at 2.86 Å
Nb ×2 at 0.0683 0.1712 0.9969; neighbours 8 S at 2.48–2.62 Å, 1 Nb at 2.87 Å
Ag ×2 at 0.4982 0.5036 0.2454; neighbours 6 S at 2.45–3.22 Å
P ×2 at 0.6130 0.6883 0.3921; neighbours 4 S at 1.99–2.08 Å
P ×2 at 0.3876 0.3130 0.1069; neighbours 4 S at 2.00–2.08 Å
S ×2 at 0.4610 0.6925 0.2701; neighbours 1 P at 1.99 Å, 1 Ag at 2.45 Å, 1 Cs at 4.30 Å
S ×2 at 0.5390 0.3127 0.2298; neighbours 1 P at 2.00 Å, 1 Ag at 2.47 Å, 1 Cs at 3.69 Å
S ×2 at 0.8312 0.9723 0.6097; neighbours 1 S at 2.04 Å, 2 Nb at 2.49 Å, 1 Ag at 3.17 Å
S ×2 at 0.1722 0.0256 0.8909; neighbours 1 S at 2.04 Å, 2 Nb at 2.49 Å, 1 Ag at 3.08 Å
S ×2 at 0.1396 0.6785 0.5680; neighbours 1 S at 2.05 Å, 2 Nb at 2.56 Å, 1 Cs at 3.94 Å
S ×2 at 0.8623 0.3182 0.9317; neighbours 1 S at 2.05 Å, 2 Nb at 2.55 Å
S ×2 at 0.1835 0.8880 0.3949; neighbours 1 S at 2.03 Å, 2 Nb at 2.49–2.52 Å, 1 Cs at 3.44 Å
S ×2 at 0.8221 0.1101 0.1057; neighbours 1 S at 2.03 Å, 2 Nb at 2.48–2.51 Å, 1 Cs at 3.41 Å
S ×2 at 0.0868 0.9184 0.6446; neighbours 1 S at 2.04 Å, 2 Nb at 2.50 Å
S ×2 at 0.9173 0.0802 0.8555; neighbours 1 S at 2.04 Å, 2 Nb at 2.50 Å
S ×2 at 0.8940 0.6830 0.3695; neighbours 1 P at 2.08 Å, 2 Nb at 2.60 Å
S ×2 at 0.1072 0.3157 0.1307; neighbours 1 P at 2.08 Å, 2 Nb at 2.60–2.62 Å
S ×2 at 0.5757 0.5544 0.4721; neighbours 1 P at 2.05 Å, 1 Nb at 2.58 Å, 1 Ag at 3.22 Å, 1 Cs at 3.66 Å
S ×2 at 0.4229 0.4461 0.0262; neighbours 1 P at 2.05 Å, 1 Nb at 2.58 Å, 1 Ag at 3.14 Å, 1 Cs at 4.20 Å
S ×2 at 0.5846 0.8200 0.4744; neighbours 1 P at 2.04 Å, 1 Nb at 2.58 Å, 1 Cs at 3.94 Å
S ×2 at 0.4196 0.1801 0.0273; neighbours 1 P at 2.04 Å, 1 Nb at 2.59 Å, 1 Cs at 3.85 Å
S ×2 at 0.8850 0.6829 0.6292; neighbours 1 S at 2.05 Å, 2 Nb at 2.56–2.60 Å, 1 Cs at 3.75 Å
S ×2 at 0.1178 0.3162 0.8713; neighbours 1 S at 2.05 Å, 2 Nb at 2.56–2.59 Å, 1 Cs at 4.34 Å
S ×2 at 0.9303 0.9438 0.3585; neighbours 1 S at 2.03 Å, 2 Nb at 2.48 Å, 2 Cs at 3.52–4.50 Å
S ×2 at 0.0750 0.0530 0.1410; neighbours 1 S at 2.03 Å, 2 Nb at 2.48 Å, 1 Cs at 3.54 Å
Volume 639.6 Å³ per formula unit, formation energy −21.37 eV per formula unit

Ni3P4O16
Space group P2_1 (No. 4), 46 atoms in the conventional cell
Cell: a = 7.302 Å, b = 7.310 Å, c = 9.673 Å, β = 91.18 °
Ni ×2 at 0.7454 0.0019 0.1326; neighbours 6 O at 1.84–2.13 Å
Ni ×2 at 0.7684 0.0001 0.6244; neighbours 6 O at 1.84–1.98 Å
Ni ×2 at 0.3211 0.1215 0.3085; neighbours 5 O at 1.78–2.00 Å
P ×2 at 0.5630 0.8426 0.8754; neighbours 4 O at 1.50–1.61 Å
P ×2 at 0.4363 0.2888 0.6198; neighbours 4 O at 1.51–1.58 Å
P ×2 at 0.0583 0.6949 0.6296; neighbours 4 O at 1.52–1.55 Å
P ×2 at 0.0630 0.6865 0.1162; neighbours 4 O at 1.52–1.57 Å
O ×2 at 0.2278 0.6458 0.0278; neighbours 1 P at 1.52 Å, 1 Ni at 1.89 Å
O ×2 at 0.7849 0.1376 0.4657; neighbours 1 P at 1.54 Å, 1 Ni at 1.84 Å
O ×2 at 0.8556 0.1952 0.2245; neighbours 1 P at 1.53 Å, 1 Ni at 1.84 Å
O ×2 at 0.9129 0.5383 0.0850; neighbours 1 P at 1.57 Å
O ×2 at 0.8799 0.1851 0.7276; neighbours 1 P at 1.56 Å, 1 Ni at 1.86 Å
O ×2 at 0.7413 0.8449 0.7808; neighbours 1 P at 1.61 Å, 2 Ni at 1.90 Å
O ×2 at 0.7153 0.8392 0.2843; neighbours 1 P at 1.51 Å, 1 Ni at 1.91 Å
O ×2 at 0.6444 0.7920 0.5312; neighbours 1 P at 1.56 Å, 2 Ni at 1.98–2.00 Å
O ×2 at 0.6057 0.4063 0.6253; neighbours 1 P at 1.51 Å, 1 Ni at 1.78 Å
O ×2 at 0.6080 0.8329 0.0268; neighbours 1 P at 1.50 Å, 1 Ni at 1.88 Å
O ×2 at 0.5601 0.5070 0.1575; neighbours 1 P at 1.53 Å
O ×2 at 0.5132 0.0879 0.6407; neighbours 1 P at 1.58 Å, 1 Ni at 1.98 Å
O ×2 at 0.4946 0.6527 0.8209; neighbours 1 P at 1.56 Å, 2 Ni at 1.87–2.13 Å
O ×2 at 0.9884 0.8806 0.0981; neighbours 1 P at 1.53 Å, 1 Ni at 2.02 Å
O ×2 at 0.8988 0.5621 0.6178; neighbours 1 P at 1.52 Å, 1 Ni at 1.82 Å
O ×2 at 0.0007 0.3948 0.4005; neighbours 1 P at 1.55 Å, 1 Ni at 1.87 Å
Volume 258.1 Å³ per formula unit, formation energy −35.38 eV per formula unit

MnO2
Space group P6_3/mmc (No. 194), 6 atoms in the conventional cell
Cell: a = 2.850 Å, c = 9.803 Å
Mn ×2 at 0.0000 0.0000 0.5000; neighbours 6 O at 1.90 Å
O ×4 at 0.6667 0.3333 0.4027; neighbours 3 Mn at 1.90 Å
Volume 34.5 Å³ per formula unit, formation energy −5.27 eV per formula unit
Same arrangement of atoms: MoO2, SnO2, FeO2, NiO2

Cs2H5PO6
Space group P2_1/c (No. 14), 56 atoms in the conventional cell
Cell: a = 7.461 Å, b = 14.150 Å, c = 7.931 Å, β = 117.05 °
Cs ×4 at 0.2395 0.2682 0.2462; neighbours 10 O at 2.98–3.85 Å
Cs ×4 at 0.7507 0.0821 0.2442; neighbours 12 O at 3.12–3.57 Å
P ×4 at 0.7526 0.1437 0.7607; neighbours 4 O at 1.52–1.61 Å
H ×4 at 0.1915 0.4777 0.8807; neighbours 1 O at 0.98 Å
H ×4 at 0.3121 0.0251 0.1233; neighbours 1 O at 0.98 Å
H ×4 at 0.3614 0.4226 0.0507; neighbours 1 O at 0.98 Å
H ×4 at 0.1394 0.0797 0.9561; neighbours 1 O at 0.98 Å
H ×4 at 0.7251 0.2342 0.5186; neighbours 1 O at 1.00 Å
O ×4 at 0.6372 0.2031 0.5673; neighbours 1 H at 1.00 Å, 1 P at 1.61 Å, 4 Cs at 3.04–3.85 Å
O ×4 at 0.9121 0.0836 0.7422; neighbours 1 P at 1.52 Å, 3 Cs at 3.21–3.57 Å
O ×4 at 0.8469 0.2147 0.9222; neighbours 1 P at 1.53 Å, 4 Cs at 2.98–3.78 Å
O ×4 at 0.5866 0.0855 0.7712; neighbours 1 P at 1.52 Å, 3 Cs at 3.25–3.42 Å
O ×4 at 0.2809 0.0840 0.0507; neighbours 2 H at 0.98 Å, 4 Cs at 3.10–3.25 Å
O ×4 at 0.2198 0.4198 0.9565; neighbours 2 H at 0.98 Å, 4 Cs at 3.10–3.24 Å
Volume 186.4 Å³ per formula unit, formation energy −25.40 eV per formula unit

Dy5CoBi2
Space group Pnma (No. 62), 32 atoms in the conventional cell
Cell: a = 12.096 Å, b = 8.870 Å, c = 7.868 Å
Dy ×4 at 0.2034 0.7500 0.3475; neighbours 2 Co at 2.67–4.06 Å, 4 Bi at 3.16 Å, 12 Dy at 3.40–4.45 Å
Dy ×4 at 0.3074 0.7500 0.8833; neighbours 1 Co at 2.65 Å, 4 Bi at 3.20–3.24 Å, 12 Dy at 3.65–4.45 Å
Dy ×4 at 0.4979 0.7500 0.4476; neighbours 1 Co at 2.94 Å, 4 Bi at 3.13 Å, 10 Dy at 3.40–4.51 Å
Dy ×8 at 0.4359 0.0409 0.1787; neighbours 2 Co at 2.78–2.87 Å, 10 Dy at 3.29–4.14 Å, 3 Bi at 3.30–3.47 Å
Co ×4 at 0.4884 0.7500 0.0743; neighbours 8 Dy at 2.65–4.06 Å
Bi ×8 at 0.1725 0.4902 0.0748; neighbours 9 Dy at 3.13–3.47 Å
Volume 211.1 Å³ per formula unit, formation energy −5.53 eV per formula unit

Ca2Mn3O8
Space group C2/m (No. 12), 26 atoms in the conventional cell
Cell: a = 10.991 Å, b = 5.824 Å, c = 4.929 Å, β = 109.70 °
Ca ×4 at 0.2750 0.0000 0.3338; neighbours 6 O at 2.25–2.41 Å
Mn ×2 at 0.5000 0.5000 0.5000; neighbours 6 O at 1.89–1.91 Å
Mn ×4 at 0.5000 0.7590 0.0000; neighbours 6 O at 1.86–2.00 Å, 1 Mn at 2.81 Å
O ×4 at 0.1035 0.5000 0.9608; neighbours 2 Mn at 1.86 Å, 1 Ca at 2.28 Å
O ×4 at 0.0970 0.0000 0.9022; neighbours 3 Mn at 1.91–2.00 Å, 1 Ca at 2.36 Å
O ×8 at 0.3994 0.2778 0.6083; neighbours 2 Mn at 1.89 Å, 2 Ca at 2.25–2.41 Å
Volume 148.5 Å³ per formula unit, formation energy −31.55 eV per formula unit

Cu4Ho2N3Br13
Space group P-1 (No. 2), 44 atoms in the conventional cell
Cell: a = 9.674 Å, b = 11.172 Å, c = 11.585 Å, α = 90.00 °, β = 90.06 °, γ = 90.00 °
Ho ×1 at 0.0000 0.0000 0.5000; neighbours 6 Br at 2.76–2.79 Å
Ho ×1 at 0.5000 0.0000 0.0000; neighbours 6 Br at 2.77 Å
Ho ×1 at 0.5000 0.5000 0.5000; neighbours 6 Br at 2.77–2.79 Å
Ho ×1 at 0.0000 0.5000 0.0000; neighbours 6 Br at 2.76 Å
Cu ×2 at 0.1045 0.3803 0.3757; neighbours 4 Br at 2.36–2.50 Å
Cu ×2 at 0.3953 0.3803 0.1233; neighbours 4 Br at 2.36–2.50 Å
Cu ×2 at 0.3990 0.1195 0.3751; neighbours 4 Br at 2.36–2.51 Å
Cu ×2 at 0.1006 0.1194 0.1241; neighbours 4 Br at 2.36–2.51 Å
Br ×2 at 0.9733 0.0085 0.2606; neighbours 1 Cu at 2.36 Å, 1 Ho at 2.79 Å
Br ×2 at 0.5265 0.0088 0.2385; neighbours 1 Cu at 2.36 Å, 1 Ho at 2.78 Å
Br ×2 at 0.5203 0.4933 0.2602; neighbours 1 Cu at 2.36 Å, 1 Ho at 2.79 Å
Br ×2 at 0.9796 0.4936 0.2389; neighbours 1 Cu at 2.36 Å, 1 Ho at 2.78 Å
Br ×2 at 0.2812 0.9623 0.4787; neighbours 1 Cu at 2.41 Å, 1 Ho at 2.76 Å
Br ×2 at 0.2179 0.5372 0.4831; neighbours 1 Cu at 2.41 Å, 1 Ho at 2.77 Å
Br ×2 at 0.2819 0.5371 0.0161; neighbours 1 Cu at 2.41 Å, 1 Ho at 2.76 Å
Br ×2 at 0.2186 0.9623 0.0204; neighbours 1 Cu at 2.41 Å, 1 Ho at 2.77 Å
Br ×2 at 0.0498 0.2435 0.5235; neighbours 1 Cu at 2.36 Å, 1 Ho at 2.78 Å
Br ×2 at 0.0492 0.2566 0.9758; neighbours 1 Cu at 2.36 Å, 1 Ho at 2.77 Å
Br ×2 at 0.4498 0.2435 0.9755; neighbours 1 Cu at 2.36 Å, 1 Ho at 2.78 Å
Br ×2 at 0.4504 0.2567 0.5235; neighbours 1 Cu at 2.36 Å, 1 Ho at 2.77 Å
Br ×2 at 0.2499 0.2493 0.2496; neighbours 4 Cu at 2.50 Å
N ×2 at 0.7503 0.2529 0.2492
N ×2 at 0.2513 0.7480 0.2496
N ×2 at 0.2497 0.2525 0.7496
Volume 626.1 Å³ per formula unit, formation energy −4.90 eV per formula unit